# Crystal structure (computed, from a machine-learned potential, ±5 kJ/mol per atom)

### CaNi12B6
Space group R-3m (No. 166), 57 atoms in the conventional cell
Cell: a = 9.491 Å, c = 7.356 Å
Ca ×3 at 0.3333 0.6667 0.6667
Ni ×18 at 0.3692 0.0000 0.5000
Ni ×18 at 0.0894 0.9106 0.3658
B ×18 at 0.1441 0.8559 0.6200
Volume 191.3 Å³ per formula unit, formation energy −596 kJ/mol